Crystal structure (computed, from a machine-learned potential, ±1.2 kcal/mol per atom)

### Sm2Ni17
Space group P6_3/mmc (No. 194), 38 atoms in the conventional cell
Cell: a = 8.281 Å, c = 8.011 Å
Sm ×2 at 0.0000 0.0000 0.7500; neighbours 18 Ni at 2.92–3.22 Å, 5 Sm at 4.01–4.78 Å
Sm ×2 at 0.6667 0.3333 0.2500; neighbours 20 Ni at 2.83–3.12 Å, 3 Sm at 4.78 Å
Ni ×4 at 0.6667 0.3333 0.8970; neighbours 13 Ni at 2.36–2.68 Å, 1 Sm at 2.83 Å
Ni ×6 at 0.5000 0.0000 0.0000; neighbours 10 Ni at 2.38–2.53 Å, 2 Sm at 3.12 Å
Ni ×12 at 0.3731 0.0448 0.7500; neighbours 10 Ni at 2.35–2.68 Å, 2 Sm at 2.92–2.98 Å
Ni ×12 at 0.8339 0.6678 0.0205; neighbours 9 Ni at 2.40–2.59 Å, 3 Sm at 3.01–3.22 Å
Volume 237.9 Å³ per formula unit, formation energy -76 kcal/mol
Same arrangement of atoms: Dy2Co17, Tm2Ni17, Th2Ni17, Be17Hf2